# Crystal structures (computed, machine-learned potential, ±1.2 kcal/mol per atom)

CaMg14Ce
Space group P-6m2 (No. 187), 16 atoms in the conventional cell
Cell: a = 6.669 Å, c = 10.380 Å
Ca ×1 at 0.0000 0.0000 0.0000; neighbours 12 Mg at 3.27–3.33 Å
Ce ×1 at 0.0000 0.0000 0.5000; neighbours 12 Mg at 3.25–3.34 Å
Mg ×3 at 0.0061 0.5030 0.0000; neighbours 10 Mg at 3.22–3.40 Å, 2 Ca at 3.33 Å
Mg ×3 at 0.0138 0.5069 0.5000; neighbours 10 Mg at 3.18–3.47 Å, 2 Ce at 3.34 Å
Mg ×6 at 0.1712 0.8288 0.2513; neighbours 10 Mg at 3.18–3.43 Å, 1 Ce at 3.25 Å, 1 Ca at 3.27 Å
Mg ×2 at 0.6667 0.3333 0.2562; neighbours 12 Mg at 3.23–3.34 Å
Volume 399.9 Å³ per formula unit, formation energy 4 kcal/mol

TbGaO3
Space group R-3c (No. 167), 30 atoms in the conventional cell
Cell: a = 5.422 Å, c = 12.870 Å
Tb ×6 at 0.3333 0.6667 0.9167; neighbours 12 O at 2.24–3.18 Å
Ga ×6 at 0.0000 0.0000 0.0000; neighbours 6 O at 1.96 Å
O ×18 at 0.6667 0.7463 0.0833; neighbours 2 Ga at 1.96 Å, 4 Tb at 2.24–3.18 Å
Volume 54.6 Å³ per formula unit, formation energy -352 kcal/mol

NSO3
Space group Pbca (No. 61), 40 atoms in the conventional cell
Cell: a = 8.416 Å, b = 8.932 Å, c = 8.887 Å
S ×8 at 0.8062 0.9237 0.6733; neighbours 3 O at 1.43–1.47 Å, 1 N at 1.66 Å
N ×8 at 0.9160 0.7834 0.6088; neighbours 1 S at 1.66 Å
O ×8 at 0.8939 0.0593 0.6558; neighbours 1 S at 1.43 Å
O ×8 at 0.6544 0.9172 0.5924; neighbours 1 S at 1.47 Å
O ×8 at 0.7626 0.8846 0.8280; neighbours 1 S at 1.47 Å
Volume 83.5 Å³ per formula unit, formation energy 23 kcal/mol

Sm5Bi3
Space group P6_3/mcm (No. 193), 16 atoms in the conventional cell
Cell: a = 9.287 Å, c = 6.511 Å
Sm ×4 at 0.6667 0.3333 0.5000; neighbours 8 Sm at 3.26–3.92 Å, 6 Bi at 3.30 Å
Sm ×6 at 0.7537 0.7537 0.2500; neighbours 5 Bi at 3.17–3.52 Å, 10 Sm at 3.92–3.98 Å
Bi ×6 at 0.3891 0.3891 0.2500; neighbours 9 Sm at 3.17–3.52 Å
Volume 243.2 Å³ per formula unit, formation energy -180 kcal/mol

Sr2Mg
Space group Cmmm (No. 65), 12 atoms in the conventional cell
Cell: a = 6.166 Å, b = 18.271 Å, c = 4.463 Å
Sr ×2 at 0.5000 0.0000 0.0000; neighbours 4 Mg at 3.61 Å, 10 Sr at 3.81–4.53 Å
Sr ×4 at 0.0000 0.1817 0.0000; neighbours 6 Mg at 3.73–3.84 Å, 8 Sr at 3.97–4.53 Å
Sr ×2 at 0.0000 0.0000 0.5000; neighbours 10 Sr at 3.81–4.46 Å, 4 Mg at 4.19 Å
Mg ×4 at 0.0000 0.3450 0.5000; neighbours 10 Sr at 3.61–4.19 Å
Volume 125.7 Å³ per formula unit, formation energy 1 kcal/mol

K3CaP2O8
Space group C2/m (No. 12), 28 atoms in the conventional cell
Cell: a = 9.841 Å, b = 5.668 Å, c = 7.269 Å, β = 97.42 °
K ×2 at 0.5000 0.5000 0.5000; neighbours 10 O at 2.88–3.04 Å
K ×4 at 0.6727 0.0000 0.1896; neighbours 10 O at 2.57–3.44 Å
Ca ×2 at 0.5000 0.5000 0.0000; neighbours 6 O at 2.30–2.34 Å
P ×4 at 0.6501 0.0000 0.7407; neighbours 4 O at 1.53–1.57 Å
O ×4 at 0.6120 0.0000 0.5236; neighbours 1 P at 1.57 Å, 3 K at 2.57–3.04 Å
O ×4 at 0.8067 0.0000 0.7748; neighbours 1 P at 1.53 Å, 1 Ca at 2.34 Å, 4 K at 2.85–3.44 Å
O ×8 at 0.5919 0.7789 0.8228; neighbours 1 P at 1.53 Å, 1 Ca at 2.30 Å, 4 K at 2.82–2.96 Å
Volume 201.0 Å³ per formula unit, formation energy -847 kcal/mol